Polymorphs of LiFeBO3 (calculated, from a machine-learned potential, ±0.9 kcal/mol)

1) Cc, 57.4 Å³ per formula unit, relative energy 0.0 kcal/mol; a = 5.143 Å, b = 8.906 Å, c = 10.033 Å, β = 91.3 °
   Li: 4 O at 1.87–2.03 Å
   Fe: 5 O at 1.96–2.23 Å
   B: 3 O at 1.38 Å
   O: 1 B at 1.38 Å, 1 to 2 Li at 1.87–2.03 Å, 1 to 2 Fe at 1.96–2.23 Å

2) P2_1/c, 58.7 Å³ per formula unit, relative energy 11.5 kcal/mol; a = 5.286 Å, b = 8.544 Å, c = 5.761 Å, β = 115.5 °
   Li: 4 O at 1.87–1.95 Å
   Fe: 5 O at 1.97–2.38 Å
   B: 3 O at 1.36–1.40 Å
   O: 1 B at 1.36–1.40 Å, 1 to 2 Li at 1.87–1.95 Å, 1 to 2 Fe at 1.97–2.38 Å

3) P-1, 65.6 Å³ per formula unit, relative energy 9.1 kcal/mol; a = 3.122 Å, b = 8.947 Å, c = 9.397 Å, α = 90.0 °, β = 90.1 °, γ = 92.3 °
   Li: 4 O at 1.89–2.04 Å
   Fe: 5 O at 2.05–2.09 Å
   B: 3 O at 1.36–1.40 Å
   O: 1 B at 1.36–1.40 Å, 1 to 2 Li at 1.89–2.04 Å, 1 to 2 Fe at 2.05–2.09 Å

4) P-6, 58.6 Å³ per formula unit, relative energy 7.3 kcal/mol; a = 8.185 Å, c = 3.031 Å
   Li: 5 O at 1.99–2.10 Å
   Fe: 4 O at 1.94–2.09 Å
   B: 3 O at 1.37 Å
   O: 1 B at 1.37 Å, 1 to 2 Li at 1.99–2.10 Å, 1 to 2 Fe at 1.94–2.09 Å

5) P-1, 58.3 Å³ per formula unit, relative energy 0.7 kcal/mol; a = 5.061 Å, b = 5.151 Å, c = 5.824 Å, α = 91.1 °, β = 113.8 °, γ = 119.2 °
   Li: 4 O at 1.90–2.01 Å
   Fe: 5 O at 1.97–2.32 Å
   B: 3 O at 1.36–1.39 Å
   O: 1 B at 1.36–1.39 Å, 1 to 2 Li at 1.90–2.01 Å, 1 to 2 Fe at 1.97–2.32 Å

6) P1, 58.9 Å³ per formula unit, relative energy 4.1 kcal/mol; a = 3.102 Å, b = 14.027 Å, c = 14.037 Å, α = 60.4 °, β = 89.2 °, γ = 87.2 °
   Li: 4 to 5 O at 1.88–2.24 Å
   Fe: 4 to 5 O at 1.89–2.30 Å
   B: 3 O at 1.36–1.39 Å
   O: 1 B at 1.36–1.39 Å, 1 to 2 Li at 1.88–2.24 Å, 1 to 2 Fe at 1.89–2.30 Å

RFe4B, R = Gd, Er, Tm and Lu, space group P6/mmm (No. 191) (±5 kJ/mol per atom)

compound: GdFe4B, ErFe4B, TmFe4B, LuFe4B
a (Å): 5.094, 5.044, 5.036, 5.022
c (Å): 7.056, 7.033, 7.027, 7.028
volume per formula unit (Å³): 79.3, 77.5, 77.2, 76.8
R–B distance (Å): 2.94, 2.91, 2.91, 2.90
formation energy (kJ/mol): -91, -109, -110, -111

Polymorphs of FeB2 (±0.5 kcal/mol)

1) Pnma, 21.7 Å³ per formula unit, relative energy 0.0 kcal/mol
   Fe: 10 B at 2.03–2.23 Å, 4 Fe at 2.58 Å
   B: 2 B at 1.73–1.86 Å, 5 Fe at 2.03–2.23 Å
2) P6/mmm, 22.8 Å³ per formula unit, relative energy 12.7 kcal/mol
   Fe: 12 B at 2.27 Å, 8 Fe at 2.97–2.99 Å
   B: 3 B at 1.71 Å, 6 Fe at 2.27 Å

Polymorphs of H2BO2 (±7 meV/atom)

A) P2_1/c, 44.1 Å³ per formula unit, relative energy 0 meV/atom; a = 7.405 Å, b = 7.647 Å, c = 6.892 Å, β = 115.4 °
   B: 2 O at 1.36 Å, 1 B at 1.71 Å
   H: 1 O at 0.97 Å
   O: 1 H at 0.97 Å, 1 B at 1.36 Å
B) P-1, 44.1 Å³ per formula unit, relative energy 0 meV/atom; a = 6.901 Å, b = 7.383 Å, c = 7.653 Å, α = 89.8 °, β = 89.8 °, γ = 64.6 °
   B: 2 O at 1.36 Å, 1 B at 1.70–1.72 Å
   H: 1 O at 0.97 Å
   O: 1 H at 0.97 Å, 1 B at 1.36 Å